## Crystal structures (computed, machine-learned potential, ±5 kJ/mol per atom)

Mn2CoNiSb2
Space group R3m (No. 160), 18 atoms in the conventional cell
Cell: a = 4.283 Å, c = 21.007 Å
Mn ×3 at 0.6667 0.3333 0.5837
Mn ×3 at 0.3333 0.6667 0.4165
Co ×3 at 0.3333 0.6667 0.6665
Ni ×3 at 0.0000 0.0000 0.4999
Sb ×3 at 0.3333 0.6667 0.5418
Sb ×3 at 0.0000 0.0000 0.3749
Volume 111.2 Å³ per formula unit, formation energy 56 kJ/mol
Same arrangement of atoms: Li2ZnCdP2, Au2CdIn2Sn

---

Zr24P8H
Space group P2 (No. 3), 33 atoms in the conventional cell
Cell: a = 10.776 Å, b = 5.347 Å, c = 10.786 Å, β = 90.02 °
Zr ×2 at 0.3923 0.7890 0.0844
Zr ×2 at 0.5844 0.2895 0.1076
Zr ×2 at 0.1099 0.2178 0.4136
Zr ×2 at 0.9139 0.7129 0.3894
Zr ×2 at 0.0281 0.9732 0.1373
Zr ×2 at 0.6379 0.4739 0.4721
Zr ×2 at 0.4724 0.0314 0.3625
Zr ×2 at 0.8624 0.5310 0.0282
Zr ×2 at 0.2850 0.2676 0.1788
Zr ×2 at 0.6791 0.7664 0.2152
Zr ×2 at 0.2168 0.7382 0.3189
Zr ×2 at 0.8197 0.2354 0.2829
P ×2 at 0.0415 0.4656 0.2056
P ×2 at 0.7061 0.9658 0.4589
P ×2 at 0.4590 0.5391 0.2942
P ×2 at 0.7939 0.0389 0.0411
H ×1 at 0.0000 0.9650 0.5000
Volume 621.6 Å³ per formula unit, formation energy -2999 kJ/mol

---

Pr2CdPb
Space group Fm-3m (No. 225), 16 atoms in the conventional cell
Cell: a = 7.675 Å
Pr ×8 at 0.2500 0.2500 0.7500
Cd ×4 at 0.0000 0.0000 0.5000
Pb ×4 at 0.5000 0.0000 0.5000
Volume 113.0 Å³ per formula unit, formation energy -218 kJ/mol
Same arrangement of atoms: Ca2RhZn, Sc2AuZn, Yb2HgSn, La2CuZn

---

SrCa3Mn2O8
Space group P4mm (No. 99), 14 atoms in the conventional cell
Cell: a = 3.711 Å, c = 11.964 Å
Sr ×1 at 0.5000 0.5000 0.1453
Ca ×1 at 0.0000 0.0000 0.6457
Ca ×1 at 0.0000 0.0000 0.3598
Ca ×1 at 0.5000 0.5000 0.8536
Mn ×1 at 0.0000 0.0000 0.9949
Mn ×1 at 0.5000 0.5000 0.5042
O ×1 at 0.5000 0.5000 0.3450
O ×1 at 0.0000 0.0000 0.8354
O ×1 at 0.0000 0.0000 0.1602
O ×1 at 0.5000 0.5000 0.6639
O ×2 at 0.0000 0.5000 0.5033
O ×2 at 0.5000 0.0000 0.9928
Volume 164.8 Å³ per formula unit, formation energy -3727 kJ/mol